Crystal structures (computed, from a machine-learned potential, ±3 kJ/mol per atom)

TlFeSe2
Space group I-4m2 (No. 119), 8 atoms in the conventional cell
Cell: a = 3.830 Å, c = 13.564 Å
Tl ×2 at 0.0000 0.0000 0.0000; neighbours 8 Se at 3.36 Å
Fe ×2 at 0.0000 0.5000 0.7500; neighbours 4 Se at 2.38 Å
Se ×4 at 0.0000 0.0000 0.6464; neighbours 2 Fe at 2.38 Å, 4 Tl at 3.36 Å
Volume 99.5 Å³ per formula unit, formation energy -121 kJ/mol

RbCdZrF7
Space group Cmcm (No. 63), 40 atoms in the conventional cell
Cell: a = 6.784 Å, b = 11.026 Å, c = 8.455 Å
Rb ×4 at 0.5000 0.0000 0.0000; neighbours 10 F at 2.95–3.25 Å
Zr ×4 at 0.5000 0.6936 0.7500; neighbours 7 F at 2.01–2.10 Å
Cd ×4 at 0.5000 0.6918 0.2500; neighbours 7 F at 2.22–2.30 Å
F ×8 at 0.5000 0.7050 0.5126; neighbours 1 Zr at 2.01 Å, 1 Cd at 2.22 Å, 1 Rb at 3.25 Å
F ×8 at 0.2953 0.1416 0.7500; neighbours 1 Zr at 2.08 Å, 1 Cd at 2.30 Å, 2 Rb at 2.97 Å
F ×8 at 0.6774 0.1508 0.2500; neighbours 1 Zr at 2.10 Å, 1 Cd at 2.23 Å, 2 Rb at 2.95 Å
F ×4 at 0.5000 0.5095 0.7500; neighbours 1 Zr at 2.03 Å, 1 Cd at 2.22 Å
Volume 158.1 Å³ per formula unit, formation energy -3268 kJ/mol